# Crystal structures of Bi4O7 (calculated, ±7 meV/atom)

1) P-1, 168.0 Å³ per formula unit, energy above the lowest 0 meV/atom
   Bi: 5 to 7 O at 2.04–2.75 Å
   O: 3 to 4 Bi at 2.04–2.75 Å
2) P1, 167.0 Å³ per formula unit, energy above the lowest 30 meV/atom
   Bi: 5 to 7 O at 2.03–2.91 Å
   O: 3 to 4 Bi at 2.03–2.91 Å

# Crystal structures of Bi4Te3Se3 (±1.5 kcal/mol)

A) R3m, 306.8 Å³ per formula unit, relative energy 0.0 kcal/mol
   Bi: 3 to 6 Se at 2.88–3.09 Å, 0 to 3 Te at 3.03 Å
   Te: 3 Bi at 3.03 Å
   Se: 3 to 6 Bi at 2.88–3.09 Å
B) Cm, 307.8 Å³ per formula unit, relative energy 0.2 kcal/mol
   Bi: 3 to 5 Se at 2.86–3.11 Å, 1 to 3 Te at 3.03–3.06 Å
   Te: 3 Bi at 3.03–3.06 Å
   Se: 3 to 6 Bi at 2.86–3.11 Å